## Median bond lengths in relaxed crystals (calculated, from a machine-learned potential)

| bond | neighbours | average length, median (Å) | average length, middle 80% (Å) | crystals | example |
| --- | --- | --- | --- | --- | --- |
| Ti–Br | 6 | 2.67 | 2.56–2.70 | 11 | In3Ti2Br9 |

* * *

- Ti(II)–Cl: neighbours 6, average length, median 2.54 Å, average length, middle 80% 2.52–2.56 Å, crystals 9, example TiCl2

* * *

bond	neighbours	average length, median (Å)	average length, middle 80% (Å)	crystals	example
W(VI)–O	4	1.78	1.77–1.79	67	Ca4Al6WO16
W(VI)–O	5	1.86	1.85–1.88	8	Gd2W2O9
W(VI)–O	6	1.92	1.90–1.95	133	Ca2WO5